## Isostructural L12C6I17, L = La, Ce, Pr, Nd and Dy, C2/c (No. 15) (computed, machine-learned potential, ±0.7 kcal/mol per atom)

| compound | a (Å) | b (Å) | c (Å) | β (°) | formation energy (kcal/mol) |
| --- | --- | --- | --- | --- | --- |
| La12C6I17 | 19.893 | 12.608 | 19.272 | 90.3 | -1109 |
| Ce12C6I17 | 19.689 | 12.465 | 19.030 | 90.5 | -1097 |
| Pr12C6I17 | 19.555 | 12.380 | 18.907 | 90.5 | -1080 |
| Nd12C6I17 | 19.479 | 12.320 | 18.814 | 90.5 | -1080 |
| Dy12C6I17 | 19.077 | 12.019 | 18.344 | 90.5 | -1054 |